Crystal structures (computed, ±0.7 kcal/mol per atom)

Li2MnP2O7
Space group P1 (No. 1), 48 atoms in the conventional cell
Cell: a = 6.582 Å, b = 9.241 Å, c = 10.206 Å, α = 66.88 °, β = 88.63 °, γ = 72.61 °
Li ×1 at 0.4110 0.4900 0.0377; neighbours 5 O at 1.91–2.32 Å
Li ×1 at 0.8275 0.4770 0.9686; neighbours 5 O at 2.01–2.23 Å
Li ×1 at 0.9589 0.2439 0.4818; neighbours 4 O at 1.96–2.24 Å
Li ×1 at 0.0844 0.8656 0.4955; neighbours 3 O at 1.89–2.03 Å
Li ×1 at 0.7767 0.1297 0.8340; neighbours 4 O at 2.14–2.22 Å
Li ×1 at 0.6617 0.9265 0.6163; neighbours 4 O at 1.91–2.24 Å
Li ×1 at 0.3579 0.0813 0.3790; neighbours 4 O at 1.87–2.15 Å
Li ×1 at 0.1183 0.9070 0.0827; neighbours 4 O at 1.97–2.17 Å
Mn ×1 at 0.6349 0.5087 0.2619; neighbours 6 O at 2.13–2.23 Å
Mn ×1 at 0.7213 0.8954 0.2170; neighbours 6 O at 2.10–2.51 Å
Mn ×1 at 0.3699 0.4878 0.7487; neighbours 6 O at 2.09–2.25 Å
Mn ×1 at 0.2719 0.0902 0.7807; neighbours 6 O at 2.07–2.49 Å
P ×1 at 0.6808 0.8017 0.9410; neighbours 4 O at 1.51–1.61 Å
P ×1 at 0.0730 0.7991 0.8142; neighbours 4 O at 1.50–1.63 Å
P ×1 at 0.9268 0.1832 0.2050; neighbours 4 O at 1.50–1.63 Å
P ×1 at 0.3046 0.1884 0.0582; neighbours 4 O at 1.49–1.62 Å
P ×1 at 0.5617 0.7127 0.4705; neighbours 4 O at 1.51–1.58 Å
P ×1 at 0.4490 0.2897 0.5370; neighbours 4 O at 1.50–1.59 Å
P ×1 at 0.1351 0.5394 0.3030; neighbours 4 O at 1.51–1.63 Å
P ×1 at 0.8814 0.4318 0.7034; neighbours 4 O at 1.49–1.59 Å
O ×1 at 0.9102 0.0537 0.1544; neighbours 1 P at 1.51 Å, 1 Li at 1.97 Å, 1 Mn at 2.10 Å
O ×1 at 0.3894 0.3247 0.9674; neighbours 1 P at 1.49 Å, 1 Li at 1.97 Å, 1 Mn at 2.13 Å
O ×1 at 0.0753 0.2801 0.0970; neighbours 2 P at 1.62 Å, 1 Li at 2.04 Å
O ×1 at 0.6104 0.6584 0.0383; neighbours 1 P at 1.51 Å, 1 Mn at 2.13 Å, 2 Li at 2.19–2.32 Å
O ×1 at 0.7230 0.3255 0.1723; neighbours 1 P at 1.50 Å, 1 Mn at 2.15 Å, 2 Li at 2.23 Å
O ×1 at 0.5506 0.8986 0.7956; neighbours 1 P at 1.52 Å, 1 Li at 1.91 Å, 1 Mn at 2.09 Å
O ×1 at 0.4750 0.2658 0.6943; neighbours 1 P at 1.54 Å, 1 Li at 2.19 Å, 2 Mn at 2.24–2.31 Å
O ×1 at 0.4352 0.0814 0.2018; neighbours 1 P at 1.51 Å, 1 Li at 1.87 Å, 1 Mn at 2.10 Å
O ×1 at 0.9731 0.4490 0.3175; neighbours 1 P at 1.51 Å, 1 Li at 2.00 Å, 1 Mn at 2.16 Å
O ×1 at 0.2584 0.0859 0.9849; neighbours 1 P at 1.51 Å, 1 Li at 2.04 Å, 1 Mn at 2.07 Å
O ×1 at 0.0387 0.1041 0.3571; neighbours 1 P at 1.53 Å, 3 Li at 2.03–2.10 Å
O ×1 at 0.0815 0.9258 0.8732; neighbours 1 P at 1.53 Å, 2 Li at 2.09–2.22 Å, 1 Mn at 2.17 Å
O ×1 at 0.2805 0.6627 0.8435; neighbours 1 P at 1.50 Å, 1 Li at 2.00 Å, 1 Mn at 2.13 Å
O ×1 at 0.0497 0.5001 0.7258; neighbours 1 P at 1.49 Å, 1 Mn at 2.09 Å
O ×1 at 0.3713 0.1516 0.5326; neighbours 1 P at 1.53 Å, 2 Li at 1.93–2.24 Å, 1 Mn at 2.49 Å
O ×1 at 0.9128 0.7053 0.9105; neighbours 2 P at 1.61–1.63 Å, 1 Li at 2.20 Å
O ×1 at 0.6278 0.8589 0.4657; neighbours 1 P at 1.52 Å, 2 Li at 1.91–2.15 Å, 1 Mn at 2.51 Å
O ×1 at 0.7098 0.9190 0.0033; neighbours 1 P at 1.51 Å, 1 Mn at 2.11 Å, 1 Li at 2.19 Å
O ×1 at 0.3656 0.6982 0.5478; neighbours 1 P at 1.51 Å, 1 Li at 1.95 Å, 1 Mn at 2.20 Å
O ×1 at 0.6465 0.3040 0.4628; neighbours 1 P at 1.50 Å, 1 Li at 1.96 Å, 1 Mn at 2.16 Å
O ×1 at 0.2612 0.4608 0.4630; neighbours 2 P at 1.59–1.63 Å
O ×1 at 0.3093 0.5066 0.2092; neighbours 1 P at 1.51 Å, 1 Li at 1.91 Å, 1 Mn at 2.23 Å
O ×1 at 0.7539 0.5472 0.5487; neighbours 2 P at 1.58 Å
O ×1 at 0.9687 0.8848 0.6611; neighbours 1 P at 1.51 Å, 2 Li at 1.89–1.97 Å
O ×1 at 0.0360 0.7227 0.2663; neighbours 1 P at 1.51 Å, 1 Mn at 2.13 Å, 1 Li at 2.17 Å
O ×1 at 0.9655 0.2630 0.6936; neighbours 1 P at 1.53 Å, 1 Mn at 2.11 Å, 2 Li at 2.14–2.24 Å
O ×1 at 0.7187 0.4297 0.8124; neighbours 1 P at 1.52 Å, 1 Li at 2.01 Å, 1 Mn at 2.25 Å
O ×1 at 0.5463 0.7188 0.3190; neighbours 1 P at 1.53 Å, 2 Mn at 2.15–2.19 Å
Volume 135.4 Å³ per formula unit, formation energy -708 kcal/mol

---

Li2MnP4O12
Space group P2_1/c (No. 14), 76 atoms in the conventional cell
Cell: a = 7.861 Å, b = 9.377 Å, c = 15.267 Å, β = 120.79 °
Li ×4 at 0.4491 0.6982 0.3135; neighbours 5 O at 1.89–2.34 Å
Li ×4 at 0.5012 0.2454 0.9945; neighbours 4 O at 1.88–2.06 Å
Mn ×4 at 0.8832 0.7509 0.0047; neighbours 6 O at 2.10–2.24 Å
P ×4 at 0.1952 0.4978 0.3611; neighbours 4 O at 1.49–1.59 Å
P ×4 at 0.5297 0.9937 0.3619; neighbours 4 O at 1.46–1.62 Å
P ×4 at 0.8953 0.9891 0.3470; neighbours 4 O at 1.47–1.62 Å
P ×4 at 0.8058 0.4983 0.3476; neighbours 4 O at 1.48–1.60 Å
O ×4 at 0.2686 0.3841 0.4400; neighbours 1 P at 1.49 Å, 1 Li at 1.99 Å, 1 Mn at 2.17 Å
O ×4 at 0.6007 0.8637 0.4282; neighbours 1 P at 1.50 Å, 2 Li at 2.06–2.18 Å, 1 Mn at 2.19 Å
O ×4 at 0.8683 0.3848 0.4251; neighbours 1 P at 1.48 Å, 1 Mn at 2.10 Å
O ×4 at 0.9799 0.8778 0.4264; neighbours 1 P at 1.47 Å, 1 Mn at 2.10 Å
O ×4 at 0.4827 0.1261 0.3954; neighbours 1 P at 1.46 Å, 1 Li at 1.88 Å
O ×4 at 0.3207 0.6258 0.3799; neighbours 1 P at 1.49 Å, 2 Li at 1.89–2.04 Å
O ×4 at 0.0004 0.1259 0.3624; neighbours 1 P at 1.48 Å, 1 Mn at 2.10 Å
O ×4 at 0.7084 0.6276 0.3585; neighbours 1 P at 1.49 Å, 1 Li at 1.91 Å, 1 Mn at 2.24 Å
O ×4 at 0.9832 0.5524 0.3353; neighbours 2 P at 1.58 Å
O ×4 at 0.6717 0.0295 0.3182; neighbours 2 P at 1.60–1.62 Å, 1 Li at 2.34 Å
O ×4 at 0.1494 0.4208 0.2581; neighbours 2 P at 1.59 Å
O ×4 at 0.3416 0.9271 0.2609; neighbours 2 P at 1.60–1.62 Å, 1 Li at 2.30 Å
Volume 241.7 Å³ per formula unit, formation energy -1097 kcal/mol

---

LiMnPO4
Space group Pbcn (No. 60), 28 atoms in the conventional cell
Cell: a = 4.364 Å, b = 14.009 Å, c = 4.804 Å
Li ×4 at 0.0000 0.7475 0.2500; neighbours 4 O at 1.93–2.00 Å
Mn ×4 at 0.0000 0.4262 0.2500; neighbours 6 O at 2.03–2.42 Å
P ×4 at 0.0000 0.8864 0.7500; neighbours 4 O at 1.53–1.55 Å
O ×8 at 0.1814 0.8250 0.9616; neighbours 1 P at 1.55 Å, 2 Li at 1.93–2.00 Å, 1 Mn at 2.42 Å
O ×8 at 0.2650 0.5530 0.0930; neighbours 1 P at 1.53 Å, 2 Mn at 2.03–2.25 Å
Volume 73.4 Å³ per formula unit, formation energy -409 kcal/mol

---

Li4MnP2O9
Space group C2/m (No. 12), 64 atoms in the conventional cell
Cell: a = 13.943 Å, b = 6.668 Å, c = 6.873 Å, β = 91.00 °
Li ×4 at 0.3942 0.5000 0.2706; neighbours 5 O at 1.80–2.22 Å
Li ×4 at 0.3671 0.0000 0.7917; neighbours 5 O at 1.83–2.23 Å
Li ×4 at 0.2500 0.2500 0.0000; neighbours 6 O at 2.08–2.41 Å
Li ×4 at 0.5000 0.2613 0.5000; neighbours 6 O at 2.04–2.39 Å
Mn ×4 at 0.2500 0.7500 0.5000; neighbours 6 O at 1.82–1.91 Å
P ×4 at 0.3975 0.0000 0.2583; neighbours 4 O at 1.50–1.57 Å
P ×4 at 0.3751 0.5000 0.7939; neighbours 4 O at 1.50–1.57 Å
O ×4 at 0.0051 0.5000 0.2627; neighbours 1 P at 1.50 Å, 3 Li at 1.83–2.39 Å
O ×4 at 0.4676 0.5000 0.6828; neighbours 1 P at 1.51 Å, 3 Li at 1.95–2.08 Å
O ×4 at 0.3752 0.5000 0.0115; neighbours 1 P at 1.50 Å, 3 Li at 1.80–2.41 Å
O ×8 at 0.3695 0.1909 0.3796; neighbours 1 P at 1.57 Å, 1 Mn at 1.91 Å, 2 Li at 2.04–2.22 Å
O ×4 at 0.3436 0.0000 0.0653; neighbours 1 P at 1.51 Å, 3 Li at 1.91–2.16 Å
O ×8 at 0.3162 0.3073 0.7363; neighbours 1 P at 1.57 Å, 1 Mn at 1.89 Å, 2 Li at 2.08–2.20 Å
O ×4 at 0.2636 0.5000 0.3992; neighbours 2 Mn at 1.82 Å, 2 Li at 2.04–2.23 Å
Volume 159.7 Å³ per formula unit, formation energy -918 kcal/mol

---

Li3Mn2P3O12
Space group P2_1/c (No. 14), 80 atoms in the conventional cell
Cell: a = 8.347 Å, b = 8.534 Å, c = 14.467 Å, β = 122.81 °
Li ×4 at 0.8883 0.9083 0.8063; neighbours 4 O at 1.93–2.01 Å
Li ×4 at 0.8140 0.3100 0.7365; neighbours 4 O at 1.95–2.05 Å
Li ×4 at 0.5381 0.2148 0.3303; neighbours 4 O at 1.92–2.02 Å
Mn ×4 at 0.8511 0.9627 0.6002; neighbours 6 O at 1.89–2.54 Å
Mn ×4 at 0.3612 0.0429 0.1097; neighbours 6 O at 1.85–2.18 Å
P ×4 at 0.9593 0.2544 0.9961; neighbours 4 O at 1.51–1.55 Å
P ×4 at 0.2615 0.3835 0.3628; neighbours 4 O at 1.52–1.56 Å
P ×4 at 0.5575 0.0979 0.6577; neighbours 4 O at 1.50–1.56 Å
O ×4 at 0.2352 0.8203 0.0581; neighbours 1 P at 1.51 Å, 1 Li at 1.92 Å, 1 Mn at 2.10 Å
O ×4 at 0.2717 0.8900 0.3569; neighbours 1 P at 1.55 Å, 1 Mn at 1.93 Å, 1 Li at 2.05 Å
O ×4 at 0.0222 0.6808 0.0975; neighbours 1 P at 1.55 Å, 1 Mn at 1.90 Å, 1 Li at 2.02 Å
O ×4 at 0.5896 0.5874 0.6670; neighbours 1 P at 1.54 Å, 1 Mn at 1.96 Å, 1 Li at 2.01 Å
O ×4 at 0.9851 0.3782 0.0792; neighbours 1 P at 1.53 Å, 1 Mn at 1.89 Å
O ×4 at 0.3576 0.3895 0.4872; neighbours 1 P at 1.52 Å, 1 Mn at 1.85 Å
O ×4 at 0.1926 0.2119 0.3260; neighbours 1 P at 1.56 Å, 1 Li at 1.94 Å, 1 Mn at 1.98 Å
O ×4 at 0.5487 0.2596 0.6995; neighbours 1 P at 1.52 Å, 2 Li at 1.95–2.02 Å, 1 Mn at 2.18 Å
O ×4 at 0.1177 0.1343 0.0643; neighbours 1 P at 1.54 Å, 1 Mn at 1.93 Å, 1 Li at 1.93 Å
O ×4 at 0.3799 0.0244 0.2490; neighbours 1 P at 1.56 Å, 1 Mn at 1.94 Å, 2 Li at 2.01 Å
O ×4 at 0.6238 0.9608 0.4415; neighbours 1 P at 1.50 Å, 1 Mn at 2.04 Å
O ×4 at 0.8982 0.4962 0.6965; neighbours 1 P at 1.52 Å, 2 Li at 1.95 Å, 1 Mn at 2.54 Å
Volume 216.5 Å³ per formula unit, formation energy -1146 kcal/mol

---

Li2Mn3P3O12
Space group P1 (No. 1), 40 atoms in the conventional cell
Cell: a = 8.167 Å, b = 8.488 Å, c = 8.515 Å, α = 60.65 °, β = 64.26 °, γ = 62.72 °
Li ×1 at 0.4861 0.5192 0.5998; neighbours 5 O at 2.02–2.30 Å
Li ×1 at 0.0504 0.9653 0.3850; neighbours 5 O at 1.98–2.23 Å
Li ×1 at 0.9233 0.6659 0.1186; neighbours 4 O at 1.99–2.08 Å
Li ×1 at 0.9109 0.3860 0.7959; neighbours 4 O at 1.97–2.15 Å
Mn ×1 at 0.2404 0.2610 0.0339; neighbours 5 O at 2.12–2.35 Å
Mn ×1 at 0.2945 0.8939 0.6541; neighbours 6 O at 1.90–2.36 Å
Mn ×1 at 0.7779 0.3792 0.1855; neighbours 6 O at 2.01–2.48 Å
Mn ×1 at 0.7255 0.8416 0.4675; neighbours 6 O at 2.07–2.48 Å
Mn ×1 at 0.6930 0.1041 0.8501; neighbours 6 O at 1.87–2.24 Å
Mn ×1 at 0.2154 0.5816 0.3433; neighbours 6 O at 2.05–2.61 Å
P ×1 at 0.5325 0.1787 0.5459; neighbours 4 O at 1.52–1.55 Å
P ×1 at 0.5016 0.8124 0.2388; neighbours 4 O at 1.51–1.56 Å
P ×1 at 0.4814 0.5168 0.9364; neighbours 4 O at 1.51–1.56 Å
P ×1 at 0.0130 0.9986 0.0406; neighbours 4 O at 1.49–1.56 Å
P ×1 at 0.0135 0.6919 0.7549; neighbours 4 O at 1.52–1.54 Å
P ×1 at 0.9887 0.2853 0.4787; neighbours 4 O at 1.52–1.55 Å
O ×1 at 0.3038 0.8008 0.2880; neighbours 1 P at 1.52 Å, 1 Li at 1.98 Å, 1 Mn at 2.07 Å
O ×1 at 0.3039 0.5435 0.0953; neighbours 1 P at 1.51 Å, 1 Mn at 2.05 Å
O ×1 at 0.4449 0.3941 0.4725; neighbours 1 P at 1.52 Å, 1 Li at 2.05 Å, 1 Mn at 2.14 Å
O ×1 at 0.5269 0.1041 0.7523; neighbours 1 P at 1.54 Å, 1 Mn at 1.87 Å
O ×1 at 0.7381 0.1219 0.4202; neighbours 1 P at 1.55 Å, 2 Mn at 2.16–2.25 Å, 1 Li at 2.23 Å
O ×1 at 0.4359 0.0722 0.5287; neighbours 1 P at 1.53 Å, 2 Mn at 1.93–2.32 Å
O ×1 at 0.5013 0.0178 0.0978; neighbours 1 P at 1.56 Å, 2 Mn at 2.03–2.23 Å
O ×1 at 0.5373 0.7814 0.4178; neighbours 1 P at 1.55 Å, 2 Mn at 2.07–2.36 Å, 1 Li at 2.11 Å
O ×1 at 0.8452 0.1228 0.9498; neighbours 1 P at 1.54 Å, 1 Mn at 1.88 Å, 1 Li at 2.15 Å
O ×1 at 0.4989 0.7002 0.7585; neighbours 1 P at 1.56 Å, 2 Mn at 1.90–2.48 Å
O ×1 at 0.0349 0.1237 0.1108; neighbours 1 P at 1.55 Å, 1 Li at 2.07 Å, 2 Mn at 2.17–2.35 Å
O ×1 at 0.8907 0.8337 0.8529; neighbours 1 P at 1.52 Å, 1 Li at 2.06 Å, 1 Mn at 2.11 Å
O ×1 at 0.6640 0.6627 0.1650; neighbours 1 P at 1.51 Å, 1 Li at 1.99 Å, 1 Mn at 2.09 Å
O ×1 at 0.4701 0.3771 0.8747; neighbours 1 P at 1.56 Å, 1 Li at 2.02 Å, 2 Mn at 2.12–2.24 Å
O ×1 at 0.9572 0.8254 0.2134; neighbours 1 P at 1.56 Å, 1 Li at 2.04 Å, 2 Mn at 2.19–2.39 Å
O ×1 at 0.6668 0.4432 0.9844; neighbours 1 P at 1.51 Å, 1 Li at 1.97 Å, 1 Mn at 2.01 Å
O ×1 at 0.9522 0.7355 0.5867; neighbours 1 P at 1.54 Å, 1 Li at 2.09 Å, 2 Mn at 2.12–2.61 Å
O ×1 at 0.0213 0.4860 0.8917; neighbours 1 P at 1.54 Å, 1 Li at 2.05 Å, 2 Mn at 2.19–2.48 Å
O ×1 at 0.0552 0.3919 0.5285; neighbours 1 P at 1.52 Å, 1 Li at 2.05 Å, 1 Mn at 2.11 Å
O ×1 at 0.7823 0.2937 0.6002; neighbours 1 P at 1.54 Å, 1 Mn at 2.01 Å, 1 Li at 2.30 Å
O ×1 at 0.9984 0.3745 0.2680; neighbours 1 P at 1.55 Å, 1 Li at 2.08 Å, 2 Mn at 2.18–2.35 Å
O ×1 at 0.1118 0.0743 0.5121; neighbours 1 P at 1.55 Å, 1 Mn at 1.92 Å, 1 Li at 2.04 Å
O ×1 at 0.1899 0.9416 0.8964; neighbours 1 P at 1.49 Å, 1 Mn at 2.03 Å
O ×1 at 0.2209 0.6965 0.6825; neighbours 1 P at 1.54 Å, 1 Mn at 1.90 Å, 1 Li at 2.04 Å
Volume 220.1 Å³ per formula unit, formation energy -1141 kcal/mol

---

LiMn2P2O8
Space group C2 (No. 5), 26 atoms in the conventional cell
Cell: a = 7.085 Å, b = 6.573 Å, c = 7.051 Å, β = 92.98 °
Li ×2 at 0.0000 0.5167 0.5000; neighbours 4 O at 1.91–1.95 Å
Mn ×2 at 0.0000 0.0595 0.5000; neighbours 6 O at 1.88–2.52 Å
Mn ×2 at 0.0000 0.4424 0.0000; neighbours 4 O at 2.05–2.12 Å
P ×4 at 0.7669 0.7519 0.7457; neighbours 4 O at 1.50–1.57 Å
O ×4 at 0.0685 0.3522 0.7236; neighbours 1 P at 1.55 Å, 1 Li at 1.95 Å, 2 Mn at 2.12–2.52 Å
O ×4 at 0.7561 0.5935 0.5781; neighbours 1 P at 1.57 Å, 1 Mn at 1.88 Å, 1 Li at 1.91 Å
O ×4 at 0.2104 0.6501 0.0638; neighbours 1 P at 1.50 Å, 1 Mn at 2.05 Å
O ×4 at 0.9311 0.8941 0.7118; neighbours 1 P at 1.52 Å, 1 Mn at 1.93 Å
Volume 164.0 Å³ per formula unit, formation energy -715 kcal/mol

---

LiMnP4O12
Space group P2_1 (No. 4), 36 atoms in the conventional cell
Cell: a = 7.144 Å, b = 8.798 Å, c = 7.371 Å, β = 109.67 °
Li ×2 at 0.3515 0.6838 0.0437; neighbours 4 O at 1.85–2.18 Å
Mn ×2 at 0.7437 0.5171 0.2565; neighbours 6 O at 1.90–2.24 Å
P ×2 at 0.0934 0.8048 0.3605; neighbours 4 O at 1.47–1.61 Å
P ×2 at 0.6056 0.6989 0.8524; neighbours 4 O at 1.48–1.56 Å
P ×2 at 0.9574 0.9084 0.9657; neighbours 4 O at 1.46–1.61 Å
P ×2 at 0.4368 0.5718 0.4603; neighbours 4 O at 1.45–1.59 Å
O ×2 at 0.5295 0.6194 0.3105; neighbours 1 P at 1.52 Å, 1 Mn at 1.93 Å, 1 Li at 2.03 Å
O ×2 at 0.4056 0.1165 0.3376; neighbours 2 P at 1.55–1.59 Å
O ×2 at 0.1372 0.9429 0.4867; neighbours 1 P at 1.50 Å, 1 Mn at 1.91 Å
O ×2 at 0.6286 0.9153 0.5416; neighbours 1 P at 1.45 Å
O ×2 at 0.8503 0.0424 0.9965; neighbours 1 P at 1.46 Å, 1 Li at 1.85 Å
O ×2 at 0.5566 0.3084 0.1630; neighbours 1 P at 1.48 Å, 1 Li at 2.15 Å, 1 Mn at 2.24 Å
O ×2 at 0.1236 0.8535 0.1619; neighbours 2 P at 1.61 Å
O ×2 at 0.0996 0.2278 0.6815; neighbours 1 P at 1.47 Å, 1 Mn at 2.13 Å
O ×2 at 0.9354 0.4119 0.1771; neighbours 1 P at 1.50 Å, 1 Mn at 1.90 Å
O ×2 at 0.3943 0.0761 0.0040; neighbours 1 P at 1.51 Å, 1 Mn at 1.91 Å, 1 Li at 2.18 Å
O ×2 at 0.7315 0.1912 0.5545; neighbours 2 P at 1.56 Å
O ×2 at 0.1789 0.2630 0.0868; neighbours 2 P at 1.56–1.57 Å
Volume 218.1 Å³ per formula unit, formation energy -987 kcal/mol